## Relaxed crystal structure (calculated, from a machine-learned potential, ±0.05 eV per atom)

ScHO2
Space group R3m (No. 160), 12 atoms in the conventional cell
Cell: a = 3.213 Å, c = 14.065 Å
Sc ×3; neighbours 6 O at 2.06–2.18 Å
H ×3; neighbours 1 O at 0.99 Å
O ×3; neighbours 3 Sc at 2.06 Å
O ×3; neighbours 1 H at 0.99 Å, 3 Sc at 2.18 Å
Volume 41.9 Å³ per formula unit, formation energy -11.53 eV per formula unit
Same arrangement of atoms: CoHO2

* * *

ScHO2
Space group Pnma (No. 62), 16 atoms in the conventional cell
Cell: a = 10.284 Å, b = 3.206 Å, c = 4.758 Å
Sc ×4 at 0.8548 0.2500 0.9323; neighbours 6 O at 2.04–2.21 Å
H ×4 at 0.0892 0.2500 0.6142; neighbours 1 O at 0.98 Å
O ×4 at 0.1949 0.2500 0.3122; neighbours 3 Sc at 2.04 Å
O ×4 at 0.0585 0.2500 0.8093; neighbours 1 H at 0.98 Å, 3 Sc at 2.18–2.21 Å
Volume 39.2 Å³ per formula unit, formation energy -11.71 eV per formula unit